Crystal structures (calculated, ±0.07 eV/atom)

### DyFeB4
Space group Pbam (No. 55), 24 atoms in the conventional cell
Cell: a = 5.876 Å, b = 11.366 Å, c = 3.370 Å
Dy ×4 at 0.6266 0.3497 0.0000
Fe ×4 at 0.6327 0.0880 0.0000
B ×4 at 0.7824 0.1839 0.5000
B ×4 at 0.8612 0.0318 0.5000
B ×4 at 0.8885 0.4539 0.5000
B ×4 at 0.9756 0.3094 0.5000
Volume 56.3 Å³ per formula unit, formation energy −0.634 eV/atom

---

### DyFe2B2
Space group I4/mmm (No. 139), 10 atoms in the conventional cell
Cell: a = 3.495 Å, c = 9.501 Å
Dy ×2 at 0.0000 0.0000 0.0000
Fe ×4 at 0.5000 0.0000 0.7500
B ×4 at 0.5000 0.5000 0.8825
Volume 58.0 Å³ per formula unit, formation energy −0.369 eV/atom

---

### DyThFe14B
Space group P4_2/mnm (No. 136), 68 atoms in the conventional cell
Cell: a = 8.720 Å, c = 12.020 Å
Dy ×4 at 0.7282 0.2718 0.5000
Th ×4 at 0.1434 0.1434 0.5000
Fe ×8 at 0.6826 0.3174 0.2562
Fe ×16 at 0.4343 0.2251 0.3717
Fe ×4 at 0.0000 0.0000 0.1163
Fe ×16 at 0.6406 0.0374 0.3253
Fe ×4 at 0.5000 0.0000 0.5000
Fe ×8 at 0.9020 0.0980 0.2998
B ×4 at 0.3766 0.3766 0.5000
Volume 228.5 Å³ per formula unit, formation energy −0.072 eV/atom

---

Crystal structures (±0.05 eV/atom)

DyTmFe14B
Space group P4_2/mnm (No. 136), 68 atoms in the conventional cell
Cell: a = 8.688 Å, c = 11.898 Å
Dy ×4 at 0.7321 0.2679 0.5000; neighbours 16 Fe at 2.99–3.17 Å, 2 B at 3.24 Å, 2 Tm at 3.74 Å
Tm ×4 at 0.1448 0.1448 0.5000; neighbours 1 B at 2.82 Å, 16 Fe at 3.01–3.33 Å, 1 Tm at 3.56 Å, 2 Dy at 3.74 Å
Fe ×8 at 0.6826 0.3174 0.2535; neighbours 12 Fe at 2.61–2.76 Å, 1 Dy at 2.99 Å, 1 Tm at 3.05 Å
Fe ×16 at 0.4337 0.2245 0.3725; neighbours 1 B at 2.06 Å, 10 Fe at 2.43–3.03 Å, 1 Tm at 3.01 Å, 1 Dy at 3.03 Å
Fe ×4 at 0.0000 0.0000 0.1161; neighbours 2 B at 2.07 Å, 9 Fe at 2.47–2.76 Å, 2 Dy at 3.17 Å
Fe ×16 at 0.6416 0.0369 0.3260; neighbours 10 Fe at 2.35–2.62 Å, 1 Dy at 2.99 Å, 1 Tm at 3.20 Å
Fe ×4 at 0.5000 0.0000 0.5000; neighbours 8 Fe at 2.43–2.54 Å, 2 Dy at 3.08 Å, 2 Tm at 3.33 Å
Fe ×8 at 0.9028 0.0972 0.3011; neighbours 9 Fe at 2.35–2.76 Å, 1 Dy at 3.16 Å, 2 Tm at 3.19 Å
B ×4 at 0.3741 0.3741 0.5000; neighbours 6 Fe at 2.06 Å, 1 Tm at 2.82 Å, 2 Dy at 3.24 Å
Volume 224.5 Å³ per formula unit, formation energy -0.069 eV/atom
Same arrangement of atoms: DyErFe14B, PrErFe14B, NdErFe14B, NdDyFe14B

DyGa3B4O12
Space group R32 (No. 155), 60 atoms in the conventional cell
Cell: a = 9.424 Å, c = 7.406 Å
Dy ×3 at 0.0000 0.0000 0.5000; neighbours 12 O at 2.33–3.11 Å
Ga ×9 at 0.4487 0.4487 0.5000; neighbours 6 O at 1.92–1.99 Å
B ×9 at 0.8871 0.2204 0.6667; neighbours 3 O at 1.37 Å
B ×3 at 0.3333 0.6667 0.6667; neighbours 3 O at 1.38 Å
O ×18 at 0.2127 0.0277 0.3165; neighbours 1 B at 1.37 Å, 1 Ga at 1.92 Å, 1 Dy at 2.33 Å
O ×9 at 0.4793 0.8127 0.6667; neighbours 1 B at 1.38 Å, 2 Ga at 1.98 Å
O ×9 at 0.0748 0.7415 0.3333; neighbours 1 B at 1.37 Å, 2 Ga at 1.99 Å, 2 Dy at 3.11 Å
Volume 189.8 Å³ per formula unit, formation energy -2.743 eV/atom
Same arrangement of atoms: DyFe3B4O12, EuGa3B4O12, GdGa3B4O12, HoAl3B4O12

DyIr2B2
Space group I4_1/amd (No. 141), 40 atoms in the conventional cell, origin choice 2
Cell: a = 6.409 Å, c = 13.690 Å
Dy ×8 at 0.5000 0.0000 0.0000; neighbours 4 B at 2.79 Å, 8 Ir at 2.98–3.47 Å, 6 Dy at 3.20–4.10 Å
B ×16 at 0.1456 0.2500 0.9855; neighbours 1 B at 1.87 Å, 5 Ir at 2.13–2.35 Å, 2 Dy at 2.79 Å
Ir ×16 at 0.0000 0.5394 0.9046; neighbours 5 B at 2.13–2.35 Å, 4 Ir at 2.66–2.75 Å, 4 Dy at 2.98–3.47 Å
Volume 70.3 Å³ per formula unit, formation energy -0.371 eV/atom
Same arrangement of atoms: PrIr2B2, TbIr2B2, SmIr2B2, LaIr2B2

DyIr3B2
Space group P6/mmm (No. 191), 6 atoms in the conventional cell
Cell: a = 5.429 Å, c = 3.102 Å
Dy ×1 at 0.0000 0.0000 0.5000; neighbours 2 Dy at 3.10 Å, 12 Ir at 3.13 Å, 6 B at 3.13 Å
B ×2 at 0.6667 0.3333 0.5000; neighbours 6 Ir at 2.20 Å, 3 Dy at 3.13 Å
Ir ×3 at 0.0000 0.5000 0.0000; neighbours 4 B at 2.20 Å, 6 Ir at 2.71–3.10 Å, 4 Dy at 3.13 Å
Volume 79.2 Å³ per formula unit, formation energy -0.663 eV/atom
Same arrangement of atoms: DyRh3B2, HoRh3B2, TmRh3B2, TmIr3B2